Crystal structures (computed, from a machine-learned potential, ±0.05 eV/atom)

MgHo2Tc
Space group Fm-3m (No. 225), 16 atoms in the conventional cell
Cell: a = 7.041 Å
Ho ×8 at 0.2500 0.7500 0.7500; neighbours 4 Mg at 3.05 Å, 4 Tc at 3.05 Å, 6 Ho at 3.52 Å
Mg ×4 at 0.0000 0.5000 0.0000; neighbours 8 Ho at 3.05 Å, 6 Tc at 3.52 Å
Tc ×4 at 0.0000 0.5000 0.5000; neighbours 8 Ho at 3.05 Å, 6 Mg at 3.52 Å
Volume 87.3 Å³ per formula unit, formation energy -0.018 eV/atom
Same arrangement of atoms: Ti2MnRe, MgSm2Ru, MgTiIr2, V2FeOs

MgHoTl2
Space group Fm-3m (No. 225), 16 atoms in the conventional cell
Cell: a = 7.318 Å
Ho ×4 at 0.0000 0.5000 0.0000; neighbours 8 Tl at 3.17 Å, 6 Mg at 3.66 Å
Mg ×4 at 0.5000 0.5000 0.0000; neighbours 8 Tl at 3.17 Å, 6 Ho at 3.66 Å
Tl ×8 at 0.2500 0.2500 0.7500; neighbours 4 Mg at 3.17 Å, 4 Ho at 3.17 Å
Volume 98.0 Å³ per formula unit, formation energy -0.328 eV/atom
Same arrangement of atoms: SrCdTl2, HoTmHg2, GdLuCd2, YCdHg2

Mg2HoTm
Space group Fm-3m (No. 225), 16 atoms in the conventional cell
Cell: a = 7.484 Å
Ho ×4 at 0.0000 0.5000 0.5000; neighbours 8 Mg at 3.24 Å, 6 Tm at 3.74 Å
Tm ×4 at 0.5000 0.5000 0.5000; neighbours 8 Mg at 3.24 Å, 6 Ho at 3.74 Å
Mg ×8 at 0.2500 0.2500 0.7500; neighbours 4 Tm at 3.24 Å, 4 Ho at 3.24 Å
Volume 104.8 Å³ per formula unit, formation energy -0.094 eV/atom
Same arrangement of atoms: Mg2CeEr, BaCaHg2, CaAu2Pb, LiDyIn2

Mg2YHo
Space group Fm-3m (No. 225), 16 atoms in the conventional cell
Cell: a = 7.535 Å
Y ×4 at 0.5000 0.5000 0.0000; neighbours 8 Mg at 3.26 Å, 6 Ho at 3.77 Å
Ho ×4 at 0.5000 0.0000 0.0000; neighbours 8 Mg at 3.26 Å, 6 Y at 3.77 Å
Mg ×8 at 0.7500 0.7500 0.2500; neighbours 4 Ho at 3.26 Å, 4 Y at 3.26 Å
Volume 107.0 Å³ per formula unit, formation energy -0.109 eV/atom
Same arrangement of atoms: Mg2SmTm, LiGdHg2, NaYbPb2, YbPrAu2

MgHoZn2
Space group Fm-3m (No. 225), 16 atoms in the conventional cell
Cell: a = 6.757 Å
Ho ×4 at 0.5000 0.0000 0.0000; neighbours 8 Zn at 2.93 Å, 6 Mg at 3.38 Å, 12 Ho at 4.78 Å
Mg ×4 at 0.5000 0.0000 0.5000; neighbours 8 Zn at 2.93 Å, 6 Ho at 3.38 Å
Zn ×8 at 0.2500 0.7500 0.7500; neighbours 4 Mg at 2.93 Å, 4 Ho at 2.93 Å
Volume 77.1 Å³ per formula unit, formation energy -0.333 eV/atom
Same arrangement of atoms: LaYbPt2, YbSmPd2, CeAu2Cd, SmAgAu2

HoMn2
Space group Fd-3m (No. 227), 24 atoms in the conventional cell, origin choice 2
Cell: a = 7.576 Å
Ho ×8 at 0.1250 0.1250 0.6250; neighbours 12 Mn at 3.14 Å, 4 Ho at 3.28 Å
Mn ×16 at 0.2500 0.7500 0.5000; neighbours 6 Mn at 2.68 Å, 6 Ho at 3.14 Å
Volume 54.3 Å³ per formula unit, formation energy -0.026 eV/atom
Same arrangement of atoms: NdCo2, CePt2, GdPt2, SmNi2

Ho6Mn23
Space group Fm-3m (No. 225), 116 atoms in the conventional cell
Cell: a = 12.291 Å
Ho ×24 at 0.0000 0.7030 0.5000; neighbours 13 Mn at 3.01–3.65 Å, 4 Ho at 3.53 Å
Mn ×32 at 0.6756 0.6756 0.8244; neighbours 9 Mn at 2.52–2.69 Å, 3 Ho at 3.07 Å
Mn ×24 at 0.0000 0.7500 0.7500; neighbours 8 Mn at 2.52–2.70 Å, 4 Ho at 3.13 Å
Mn ×32 at 0.3800 0.8800 0.8800; neighbours 10 Mn at 2.55–2.95 Å, 3 Ho at 3.01 Å
Mn ×4 at 0.0000 0.0000 0.5000; neighbours 8 Mn at 2.55 Å, 6 Ho at 3.65 Å
Volume 464.2 Å³ per formula unit, formation energy -0.042 eV/atom
Same arrangement of atoms: Tb6Fe23, Th6Cd23, Lu6Cu23, Zr6Fe23

HoMn2
Space group P6_3/mmc (No. 194), 12 atoms in the conventional cell
Cell: a = 5.393 Å, c = 8.563 Å
Ho ×4 at 0.3333 0.6667 0.4378; neighbours 12 Mn at 3.09–3.16 Å, 4 Ho at 3.22–3.29 Å
Mn ×2 at 0.0000 0.0000 0.5000; neighbours 6 Mn at 2.65 Å, 6 Ho at 3.16 Å
Mn ×6 at 0.8326 0.1674 0.2500; neighbours 6 Mn at 2.65–2.71 Å, 6 Ho at 3.09–3.14 Å
Volume 53.9 Å³ per formula unit, formation energy -0.030 eV/atom
Same arrangement of atoms: Mg2Eu, ErRu2, LuTc2, NbFe2

* * *

Crystal structures (±0.7 kcal/mol per atom)

HoMnO3
Space group P6_3cm (No. 185), 30 atoms in the conventional cell
Cell: a = 6.117 Å, c = 11.380 Å
Ho ×4; neighbours 7 O at 2.26–2.41 Å
Ho ×2; neighbours 7 O at 2.26–2.31 Å
Mn ×6; neighbours 5 O at 1.88–2.06 Å
O ×4; neighbours 3 Mn at 2.05 Å, 1 Ho at 2.41 Å
O ×2; neighbours 3 Mn at 2.06 Å, 1 Ho at 2.29 Å
O ×6; neighbours 1 Mn at 1.88 Å, 3 Ho at 2.29 Å
O ×6; neighbours 1 Mn at 1.88 Å, 3 Ho at 2.26 Å
Volume 61.5 Å³ per formula unit, formation energy -352 kcal/mol

---

HoMn2O4
Space group C2/c (No. 15), 28 atoms in the conventional cell
Cell: a = 9.530 Å, b = 6.815 Å, c = 6.889 Å, β = 133.33 °
Ho ×4; neighbours 8 O at 2.20–2.78 Å
Mn ×4; neighbours 6 O at 1.93–2.41 Å
Mn ×4; neighbours 6 O at 2.12–2.25 Å
O ×8; neighbours 3 Mn at 1.93–2.25 Å, 2 Ho at 2.20–2.78 Å
O ×8; neighbours 3 Mn at 1.96–2.41 Å, 2 Ho at 2.25–2.49 Å
Volume 81.4 Å³ per formula unit, formation energy -431 kcal/mol

---

HoMnO3
Space group Pnma (No. 62), 20 atoms in the conventional cell
Cell: a = 5.834 Å, b = 7.324 Å, c = 5.240 Å
Ho ×4; neighbours 9 O at 2.24–3.21 Å
Mn ×4; neighbours 6 O at 1.91–2.22 Å
O ×8; neighbours 2 Mn at 1.91–2.22 Å, 3 Ho at 2.28–2.56 Å
O ×4; neighbours 2 Mn at 1.94 Å, 3 Ho at 2.24–3.21 Å
Volume 56.0 Å³ per formula unit, formation energy -351 kcal/mol

---

Ho2Mn3Sb3O14
Space group P-1 (No. 2), 22 atoms in the conventional cell
Cell: a = 7.073 Å, b = 7.150 Å, c = 7.206 Å, α = 90.62 °, β = 119.29 °, γ = 119.43 °
Ho ×1; neighbours 8 O at 2.20–2.53 Å
Ho ×1; neighbours 8 O at 2.24–2.52 Å
Mn ×1; neighbours 8 O at 2.17–2.57 Å
Mn ×1; neighbours 8 O at 2.18–2.56 Å
Mn ×1; neighbours 6 O at 1.95–2.13 Å
Sb ×1; neighbours 6 O at 1.94–1.97 Å
Sb ×1; neighbours 6 O at 1.93–1.97 Å
Sb ×1; neighbours 6 O at 1.91–1.98 Å
O ×2; neighbours 2 Mn at 2.17 Å, 2 Ho at 2.20–2.24 Å
O ×2; neighbours 1 Sb at 1.94 Å, 3 Mn at 1.95–2.55 Å
O ×2; neighbours 2 Sb at 1.97–1.98 Å, 2 Ho at 2.45–2.52 Å
O ×2; neighbours 1 Sb at 1.93 Å, 2 Mn at 1.95–2.56 Å, 1 Ho at 2.48 Å
O ×2; neighbours 2 Sb at 1.97 Å, 1 Ho at 2.43 Å, 1 Mn at 2.57 Å
O ×2; neighbours 2 Sb at 1.96 Å, 1 Mn at 2.45 Å, 1 Ho at 2.53 Å
O ×2; neighbours 1 Sb at 1.91 Å, 2 Mn at 2.13–2.46 Å, 1 Ho at 2.39 Å
Volume 261.2 Å³ per formula unit, formation energy -1197 kcal/mol